## Crystal structure (computed, from a machine-learned potential, ±3 kJ/mol per atom)

NbB5O10
Space group P2_1/c (No. 14), 64 atoms in the conventional cell
Cell: a = 7.493 Å, b = 14.619 Å, c = 7.433 Å, β = 93.19 °
Nb ×4; neighbours 4 O at 1.82–1.84 Å
B ×4; neighbours 3 O at 1.33–1.41 Å
B ×4; neighbours 3 O at 1.33–1.40 Å
B ×4; neighbours 3 O at 1.32–1.41 Å
B ×4; neighbours 4 O at 1.45–1.48 Å
B ×4; neighbours 3 O at 1.33–1.41 Å
O ×4; neighbours 1 B at 1.40 Å, 1 Nb at 1.82 Å
O ×4; neighbours 1 B at 1.41 Å, 1 Nb at 1.83 Å
O ×4; neighbours 2 B at 1.33–1.47 Å
O ×4; neighbours 2 B at 1.37 Å
O ×4; neighbours 1 B at 1.41 Å, 1 Nb at 1.84 Å
O ×4; neighbours 1 B at 1.41 Å, 1 Nb at 1.83 Å
O ×4; neighbours 2 B at 1.33–1.45 Å
O ×4; neighbours 2 B at 1.32–1.48 Å
O ×4; neighbours 2 B at 1.37 Å
O ×4; neighbours 2 B at 1.33–1.47 Å
Volume 203.2 Å³ per formula unit, formation energy -4006 kJ/mol